Relaxed crystal structures (computed, ±3 kJ/mol per atom)

### Li4Mn5P6O22
Space group P2_1/c (No. 14), 74 atoms in the conventional cell
Cell: a = 12.540 Å, b = 6.577 Å, c = 10.757 Å, β = 103.21 °
Li ×4 at 0.3151 0.1486 0.4470; neighbours 4 O at 1.93–2.40 Å
Li ×4 at 0.1614 0.5332 0.1159; neighbours 4 O at 2.03–2.18 Å
Mn ×2 at 0.5000 0.5000 0.5000; neighbours 6 O at 2.08–2.25 Å
Mn ×4 at 0.3672 0.7496 0.2146; neighbours 6 O at 2.15–2.20 Å
Mn ×4 at 0.1532 0.9900 0.2022; neighbours 6 O at 2.10–2.47 Å
P ×4 at 0.4048 0.2554 0.2228; neighbours 4 O at 1.53–1.55 Å
P ×4 at 0.2308 0.6019 0.4299; neighbours 4 O at 1.50–1.60 Å
P ×4 at 0.0807 0.2698 0.4290; neighbours 4 O at 1.50–1.61 Å
O ×4 at 0.4852 0.2182 0.1356; neighbours 1 P at 1.55 Å, 2 Mn at 2.08–2.17 Å
O ×4 at 0.4856 0.2898 0.3531; neighbours 1 P at 1.55 Å, 2 Mn at 2.08–2.15 Å
O ×4 at 0.3320 0.4357 0.1679; neighbours 1 P at 1.53 Å, 1 Mn at 2.15 Å, 2 Li at 2.18–2.40 Å
O ×4 at 0.3327 0.0730 0.2411; neighbours 1 P at 1.54 Å, 2 Mn at 2.20–2.26 Å, 1 Li at 2.33 Å
O ×4 at 0.3186 0.4414 0.4529; neighbours 1 P at 1.50 Å, 1 Li at 1.93 Å, 1 Mn at 2.25 Å
O ×4 at 0.2284 0.7823 0.0516; neighbours 1 P at 1.52 Å, 1 Li at 2.03 Å, 2 Mn at 2.18–2.47 Å
O ×4 at 0.2387 0.7384 0.3187; neighbours 1 P at 1.52 Å, 2 Mn at 2.16–2.20 Å
O ×4 at 0.1064 0.2358 0.0743; neighbours 1 P at 1.52 Å, 1 Li at 2.09 Å, 1 Mn at 2.12 Å
O ×4 at 0.1526 0.1153 0.3820; neighbours 1 P at 1.52 Å, 1 Li at 2.01 Å, 1 Mn at 2.10 Å
O ×4 at 0.1143 0.4914 0.3859; neighbours 2 P at 1.60 Å
O ×4 at 0.0389 0.7524 0.1343; neighbours 1 P at 1.50 Å, 1 Mn at 2.13 Å, 1 Li at 2.15 Å
Volume 431.9 Å³ per formula unit, formation energy -9024 kJ/mol

### Na2Ca2P2O7F2
Space group P1 (No. 1), 60 atoms in the conventional cell
Cell: a = 7.397 Å, b = 10.372 Å, c = 10.906 Å, α = 89.77 °, β = 70.26 °, γ = 89.99 °
Na ×1 at 0.9765 0.5976 0.3014; neighbours 1 F at 2.19 Å, 5 O at 2.31–2.58 Å
Na ×1 at 0.8300 0.1177 0.5893; neighbours 3 F at 2.32–2.38 Å, 4 O at 2.33–2.94 Å
Na ×1 at 0.6384 0.6000 0.9345; neighbours 3 F at 2.16–2.25 Å, 3 O at 2.49–3.00 Å
Na ×1 at 0.8488 0.3754 0.0688; neighbours 3 F at 2.26–2.36 Å, 3 O at 2.49–2.57 Å
Na ×1 at 0.5324 0.4104 0.6930; neighbours 1 F at 2.22 Å, 6 O at 2.35–2.99 Å
Na ×1 at 0.4644 0.9044 0.8101; neighbours 5 O at 2.26–2.58 Å, 1 F at 2.33 Å
Na ×1 at 0.3252 0.3805 0.0817; neighbours 3 F at 2.23–2.29 Å, 4 O at 2.44–3.01 Å
Na ×1 at 0.0364 0.0945 0.1794; neighbours 1 F at 2.32 Å, 5 O at 2.34–2.53 Å
Ca ×1 at 0.9857 0.9164 0.8143; neighbours 5 O at 2.25–2.47 Å, 1 F at 2.27 Å
Ca ×1 at 0.6727 0.8851 0.4144; neighbours 3 F at 2.21–2.32 Å, 4 O at 2.30–2.62 Å
Ca ×1 at 0.5228 0.1208 0.2065; neighbours 5 O at 2.23–2.42 Å, 1 F at 2.29 Å
Ca ×1 at 0.4808 0.5675 0.3181; neighbours 1 F at 2.15 Å, 5 O at 2.33–2.52 Å
Ca ×1 at 0.3426 0.1347 0.5813; neighbours 3 F at 2.25–2.34 Å, 4 O at 2.34–2.67 Å
Ca ×1 at 0.1673 0.6175 0.9281; neighbours 3 F at 2.18–2.28 Å, 4 O at 2.32–2.79 Å
Ca ×1 at 0.1506 0.8870 0.4164; neighbours 3 F at 2.16–2.31 Å, 4 O at 2.35–2.57 Å
Ca ×1 at 0.0239 0.4094 0.6909; neighbours 1 F at 2.24 Å, 5 O at 2.26–2.41 Å
P ×1 at 0.7917 0.6739 0.6217; neighbours 4 O at 1.49–1.67 Å
P ×1 at 0.6595 0.1734 0.8765; neighbours 4 O at 1.50–1.61 Å
P ×1 at 0.7769 0.3157 0.3809; neighbours 3 O at 1.52–1.54 Å, 1 P at 2.39 Å
P ×1 at 0.7651 0.8186 0.1231; neighbours 4 O at 1.51–1.61 Å
P ×1 at 0.2460 0.1928 0.8630; neighbours 4 O at 1.49–1.60 Å
P ×1 at 0.3065 0.6883 0.6291; neighbours 4 O at 1.50–1.64 Å
P ×1 at 0.3572 0.8155 0.1339; neighbours 4 O at 1.49–1.61 Å
P ×1 at 0.0999 0.3171 0.3800; neighbours 3 O at 1.52–1.55 Å, 1 P at 2.39 Å
O ×1 at 0.9287 0.7892 0.9998; neighbours 1 P at 1.51 Å, 2 Ca at 2.33–2.44 Å
O ×1 at 0.8190 0.5303 0.6134; neighbours 1 P at 1.50 Å, 1 Ca at 2.33 Å, 1 Na at 2.35 Å
O ×1 at 0.8497 0.7436 0.4909; neighbours 1 P at 1.52 Å, 2 Ca at 2.30–2.57 Å, 1 Na at 2.48 Å
O ×1 at 0.6205 0.7189 0.7305; neighbours 1 P at 1.49 Å, 2 Na at 2.26–2.58 Å
O ×1 at 0.8092 0.2503 0.7746; neighbours 1 P at 1.50 Å, 1 Ca at 2.26 Å, 2 Na at 2.41–2.99 Å
O ×1 at 0.6999 0.0292 0.8613; neighbours 1 P at 1.52 Å, 1 Ca at 2.32 Å, 2 Na at 2.38–2.94 Å
O ×1 at 0.7580 0.9568 0.1705; neighbours 1 P at 1.52 Å, 2 Ca at 2.37–2.62 Å, 1 Na at 2.53 Å
O ×1 at 0.7680 0.2323 0.2669; neighbours 1 P at 1.54 Å, 2 Na at 2.37–2.52 Å, 1 Ca at 2.42 Å
O ×1 at 0.7388 0.7285 0.2379; neighbours 1 P at 1.52 Å, 2 Ca at 2.44–2.46 Å, 1 Na at 2.50 Å
O ×1 at 0.7217 0.4541 0.3642; neighbours 1 P at 1.52 Å, 1 Na at 2.31 Å, 1 Ca at 2.33 Å
O ×1 at 0.6474 0.2585 0.5111; neighbours 1 P at 1.54 Å, 2 Na at 2.33–2.46 Å, 1 Ca at 2.48 Å
O ×1 at 0.4727 0.1985 0.8364; neighbours 2 P at 1.60 Å, 1 Na at 2.64 Å
O ×1 at 0.2975 0.7763 0.0220; neighbours 1 P at 1.49 Å, 1 Ca at 2.32 Å, 2 Na at 2.58–3.00 Å
O ×1 at 0.6150 0.2215 0.0140; neighbours 1 P at 1.51 Å, 1 Ca at 2.23 Å, 2 Na at 2.57–2.61 Å
O ×1 at 0.5863 0.7959 0.0735; neighbours 2 P at 1.61 Å, 1 Na at 2.49 Å
O ×1 at 0.4621 0.7191 0.5016; neighbours 1 P at 1.51 Å, 2 Ca at 2.30–2.52 Å
O ×1 at 0.2910 0.5481 0.6662; neighbours 1 P at 1.50 Å, 1 Na at 2.38 Å, 2 Ca at 2.38–2.79 Å
O ×1 at 0.2345 0.2807 0.7532; neighbours 1 P at 1.53 Å, 2 Ca at 2.32–2.34 Å, 1 Na at 2.47 Å
O ×1 at 0.2589 0.7765 0.7449; neighbours 1 P at 1.51 Å, 1 Na at 2.31 Å, 2 Ca at 2.39–2.50 Å
O ×1 at 0.2109 0.0550 0.8287; neighbours 1 P at 1.52 Å, 2 Ca at 2.25–2.67 Å, 1 Na at 2.40 Å
O ×1 at 0.3161 0.9547 0.1781; neighbours 1 P at 1.52 Å, 2 Ca at 2.39–2.57 Å, 1 Na at 2.52 Å
O ×1 at 0.2868 0.7301 0.2563; neighbours 1 P at 1.54 Å, 2 Ca at 2.35–2.45 Å, 1 Na at 2.58 Å
O ×1 at 0.2210 0.2325 0.2673; neighbours 1 P at 1.53 Å, 2 Na at 2.39–2.44 Å, 1 Ca at 2.40 Å
O ×1 at 0.1020 0.2609 0.5109; neighbours 1 P at 1.55 Å, 1 Na at 2.41 Å, 2 Ca at 2.41–2.53 Å
O ×1 at 0.1754 0.4552 0.3647; neighbours 1 P at 1.52 Å, 2 Na at 2.35–3.01 Å, 1 Ca at 2.44 Å
O ×1 at 0.1328 0.7198 0.5712; neighbours 1 O at 1.45 Å, 1 P at 1.64 Å, 1 Ca at 2.39 Å
O ×1 at 0.9562 0.7302 0.6811; neighbours 1 O at 1.45 Å, 1 P at 1.67 Å, 1 Ca at 2.47 Å
O ×1 at 0.1363 0.2330 0.9987; neighbours 1 P at 1.49 Å, 3 Na at 2.34–2.49 Å
F ×1 at 0.9285 0.5102 0.8830; neighbours 2 Na at 2.23–2.36 Å, 2 Ca at 2.24–2.28 Å
F ×1 at 0.9292 0.0061 0.3876; neighbours 2 Ca at 2.16–2.21 Å, 2 Na at 2.32–2.38 Å
F ×1 at 0.5631 0.9946 0.6023; neighbours 2 Ca at 2.25 Å, 2 Na at 2.32 Å
F ×1 at 0.4188 0.4889 0.8937; neighbours 3 Na at 2.16–2.23 Å, 1 Ca at 2.22 Å
F ×1 at 0.5662 0.4906 0.1237; neighbours 1 Ca at 2.15 Å, 3 Na at 2.25–2.31 Å
F ×1 at 0.4194 0.0093 0.4000; neighbours 4 Ca at 2.28–2.32 Å
F ×1 at 0.0837 0.9948 0.6079; neighbours 3 Ca at 2.27–2.34 Å, 1 Na at 2.33 Å
F ×1 at 0.0642 0.5071 0.1095; neighbours 1 Ca at 2.18 Å, 3 Na at 2.19–2.27 Å
Volume 196.9 Å³ per formula unit, formation energy -4319 kJ/mol

### MgNiW2O8
Space group P1 (No. 1), 12 atoms in the conventional cell
Cell: a = 4.890 Å, b = 5.688 Å, c = 5.735 Å, α = 69.58 °, β = 89.10 °, γ = 64.79 °
Mg ×1 at 0.9669 0.0501 0.2919; neighbours 6 O at 1.97–2.38 Å
Ni ×1 at 0.4955 0.0106 0.9796; neighbours 6 O at 2.02–2.18 Å
W ×1 at 0.7335 0.5285 0.6723; neighbours 6 O at 1.74–2.27 Å
W ×1 at 0.2649 0.4775 0.3217; neighbours 6 O at 1.78–2.23 Å
O ×1 at 0.1691 0.2989 0.6622; neighbours 2 W at 1.98–2.01 Å, 1 Ni at 2.08 Å
O ×1 at 0.2709 0.7687 0.0734; neighbours 1 W at 1.78 Å, 1 Ni at 2.03 Å, 1 Mg at 2.38 Å
O ×1 at 0.3283 0.7176 0.5332; neighbours 2 W at 1.83–2.23 Å, 1 Mg at 2.00 Å
O ×1 at 0.7484 0.7542 0.8068; neighbours 1 W at 1.74 Å, 1 Ni at 2.02 Å
O ×1 at 0.8281 0.7378 0.3223; neighbours 2 W at 2.02–2.11 Å, 1 Mg at 2.11 Å, 1 Ni at 2.18 Å
O ×1 at 0.6746 0.2866 0.4521; neighbours 2 W at 1.84–2.27 Å, 1 Mg at 1.97 Å
O ×1 at 0.2305 0.2519 0.1828; neighbours 1 W at 1.79 Å, 1 Mg at 2.03 Å, 1 Ni at 2.12 Å
O ×1 at 0.7207 0.2484 0.9412; neighbours 1 W at 1.81 Å, 1 Mg at 2.03 Å, 1 Ni at 2.04 Å
Volume 133.6 Å³ per formula unit, formation energy -2600 kJ/mol

### CaFe2O4
Space group C2/m (No. 12), 28 atoms in the conventional cell
Cell: a = 13.849 Å, b = 2.966 Å, c = 9.166 Å, β = 120.74 °
Ca ×4 at 0.3835 0.0000 0.8416; neighbours 8 O at 2.25–2.73 Å
Fe ×4 at 0.0906 0.5000 0.7877; neighbours 5 O at 1.87–2.08 Å
Fe ×4 at 0.1593 0.0000 0.5217; neighbours 6 O at 1.97–2.07 Å
O ×4 at 0.8399 0.0000 0.2619; neighbours 3 Fe at 1.94–1.98 Å, 1 Ca at 2.73 Å
O ×4 at 0.9413 0.5000 0.6082; neighbours 3 Fe at 1.87–1.97 Å, 1 Ca at 2.64 Å
O ×4 at 0.0687 0.0000 0.9279; neighbours 2 Fe at 2.08 Å, 4 Ca at 2.38–2.71 Å
O ×4 at 0.2795 0.5000 0.6360; neighbours 3 Fe at 2.02–2.07 Å, 2 Ca at 2.25 Å
Volume 80.9 Å³ per formula unit, formation energy -1415 kJ/mol

### Y3Mn2Sb3O14
Space group R-3m (No. 166), 66 atoms in the conventional cell
Cell: a = 7.344 Å, c = 17.238 Å
Y ×9 at 0.5000 0.5000 0.5000; neighbours 8 O at 2.28–2.57 Å
Mn ×3 at 0.3333 0.6667 0.6667; neighbours 8 O at 2.05–2.55 Å
Mn ×3 at 0.0000 0.0000 0.5000; neighbours 6 O at 2.15 Å
Sb ×9 at 0.1667 0.8333 0.3333; neighbours 6 O at 1.93–1.98 Å
O ×6 at 0.3333 0.6667 0.5479; neighbours 1 Mn at 2.05 Å, 3 Y at 2.28 Å
O ×18 at 0.1345 0.8655 0.6861; neighbours 2 Sb at 1.98 Å, 1 Mn at 2.55 Å, 1 Y at 2.57 Å
O ×18 at 0.8481 0.1519 0.5553; neighbours 1 Sb at 1.93 Å, 1 Mn at 2.15 Å, 2 Y at 2.42 Å
Volume 268.4 Å³ per formula unit, formation energy -5631 kJ/mol

### Ni3AlSe2ClO8
Space group P2_1/m (No. 11), 30 atoms in the conventional cell
Cell: a = 5.311 Å, b = 9.455 Å, c = 7.664 Å, β = 90.56 °
Al ×2 at 0.2508 0.7500 0.6412; neighbours 6 O at 1.87–2.01 Å
Ni ×2 at 0.5000 0.5000 0.5000; neighbours 4 O at 1.81–1.92 Å
Ni ×2 at 0.0000 0.5000 0.5000; neighbours 4 O at 1.81–1.91 Å
Ni ×2 at 0.7247 0.2500 0.7484; neighbours 4 O at 1.96–2.02 Å, 1 Cl at 2.42 Å
Se ×4 at 0.7548 0.5853 0.8630; neighbours 3 O at 1.65–1.75 Å
Cl ×2 at 0.2697 0.2500 0.7300; neighbours 1 Ni at 2.42 Å
O ×4 at 0.2492 0.6241 0.4532; neighbours 3 Ni at 1.81–1.96 Å, 1 Al at 1.87 Å
O ×4 at 0.2448 0.5843 0.0856; neighbours 1 Se at 1.65 Å, 1 Ni at 2.02 Å
O ×4 at 0.5066 0.6048 0.7142; neighbours 1 Se at 1.74 Å, 1 Ni at 1.92 Å, 1 Al at 2.01 Å
O ×4 at 0.0019 0.1049 0.2866; neighbours 1 Se at 1.75 Å, 1 Ni at 1.91 Å, 1 Al at 2.00 Å
Volume 192.4 Å³ per formula unit, formation energy -1932 kJ/mol


Reactions of Li2O with oxides of the 3d metals (±0.08 eV)

| element | reaction | reaction energy per formula unit formed (eV) | change in volume (%) |
| --- | --- | --- | --- |
| Mn | MnO + Li2O → Li2MnO2 | 0.02 | -0.1 |
| Co | CoO + Li2O → Li2CoO2 | -0.03 | -11.1 |
| Ni | NiO + Li2O → Li2NiO2 | -0.18 | 10.1 |
| Cu | CuO + Li2O → Li2CuO2 | -0.28 | 7.8 |


Relaxed crystal structures (±3 kJ/mol per atom)

### SrCa2Cu2Bi2O8
Space group Ccc2 (No. 37), 60 atoms in the conventional cell
Cell: a = 5.487 Å, b = 30.606 Å, c = 5.387 Å
Sr ×4 at 0.2500 0.2500 0.4815
Ca ×8 at 0.2688 0.1444 0.4733
Cu ×8 at 0.7518 0.1919 0.4810
Bi ×8 at 0.7747 0.0544 0.4653
O ×8 at 0.6681 0.1143 0.5455
O ×8 at 0.9990 0.3042 0.2312
O ×8 at 0.1367 0.0666 0.5849
O ×8 at 0.9979 0.1895 0.2297
Volume 226.2 Å³ per formula unit, formation energy −2734 kJ/mol

---

### CoSb3P6O24
Space group R3 (No. 146), 102 atoms in the conventional cell
Cell: a = 8.245 Å, c = 22.077 Å
Co ×3 at 0.0000 0.0000 0.8543
Sb ×3 at 0.3333 0.6667 0.8148
Sb ×3 at 0.6667 0.3333 0.6912
Sb ×3 at 0.6667 0.3333 0.9760
P ×9 at 0.7175 0.7146 0.7520
P ×9 at 0.0462 0.6658 0.9157
O ×9 at 0.5238 0.8665 0.9763
O ×9 at 0.5531 0.7499 0.7644
O ×9 at 0.6305 0.5018 0.7427
O ×9 at 0.8621 0.7793 0.8004
O ×9 at 0.1123 0.5799 0.8658
O ×9 at 0.0892 0.8603 0.9026
O ×9 at 0.8354 0.5291 0.9216
O ×9 at 0.0163 0.2053 0.6905
Volume 433.3 Å³ per formula unit, formation energy −6898 kJ/mol
Same arrangement of atoms: FeV3P6O24, CuSb3P6O24, Ti3WP6O24, Sn3WP6O24


Reactions of Rb2O with oxides of group 14 (±14 kJ/mol)

| element | reaction | energy per formula unit of product (kJ/mol) |
| --- | --- | --- |
| C | CO2 + 2 Rb2O -> Rb4CO4 | -243 |
| Si | SiO2 + 2 Rb2O -> Rb4SiO4 | -386 |
| Ge | GeO2 + 2 Rb2O -> Rb4GeO4 | -397 |
| Sn | SnO2 + 2 Rb2O -> Rb4SnO4 | -265 |
| Pb | PbO2 + 2 Rb2O -> Rb4PbO4 | -309 |


Average Na voltages between lowest structures, 0 K (±0.13 V)

composition without Na  step                        Na per unit of it  voltage against Na metal (V)
LiFePO4F                LiFePO4F to NaLiFePO4F      0 to 1             2.86
VPO4F                   VPO4F to NaVPO4F            0 to 1             3.82
FeSO4F                  FeSO4F to NaFeSO4F          0 to 1             3.48
SbSO4F3                 SbSO4F3 to Na2SbSO4F3       0 to 2             4.31
AgMn3P3O12              AgMn3P3O12 to NaAgMn3P3O12  0 to 1             4.54
Ba2Cu3O6                Ba2Cu3O6 to NaBa2Cu3O6      0 to 1             2.36


Reactions of MoO3 with oxides of the alkali metals (±7 kcal/mol)

| element | reaction | reaction energy per formula unit formed (kcal/mol) | change in volume (%) |
| --- | --- | --- | --- |
| Li | Li2O + 4 MoO3 -> Li2Mo4O13 | -45 | 10.2 |
| K | K2O + 4 MoO3 -> K2Mo4O13 | -117 | 0.7 |
| Rb | Rb2O + 4 MoO3 -> Rb2Mo4O13 | -125 | 5.5 |
| Cs | Cs2O + 4 MoO3 -> Cs2Mo4O13 | -126 | 6.0 |


Reactions of IrO2 with oxides of the alkaline earth metals (±0.12 eV)

element  reaction                energy per formula unit of product (eV)  change in volume (%)
Ca       2 CaO + IrO2 → Ca2IrO4  0.01                                     -3.3
Sr       2 SrO + IrO2 → Sr2IrO4  -0.63                                    -3.6
Ba       2 BaO + IrO2 → Ba2IrO4  -1.09                                    -8.0


Reactions of Cs2O with oxides of group 3 (±0.07 eV)

Sc: reaction Sc2O3 + Cs2O -> 2 CsScO2; energy per formula unit of product 0.04 eV. Y: reaction Y2O3 + Cs2O -> 2 CsYO2; energy per formula unit of product -0.33 eV. La: reaction La2O3 + Cs2O -> 2 CsLaO2; energy per formula unit of product -0.38 eV.